Mixtures of solids and their lowest-energy products at 0 K (calculated)

NiO + Y2O3: no products of lower energy found
5 HgCl2 + 2 Pa = 3 Hg + Hg2Cl2 + 2 PaCl4   -300 ± 8 kcal/mol
AlBr3 + CoBr2: no products of lower energy found
KI + InI3: no products of lower energy found
CrTe3 + 6 K = Cr + 3 K2Te   -225 ± 9 kcal/mol
HgI2 + RhI3: no products of lower energy found